Crystal structure (computed, ±0.05 eV per atom)

### Rb3Tl
Space group Fm-3m (No. 225), 16 atoms in the conventional cell
Cell: a = 9.467 Å
Rb ×8 at 0.7500 0.2500 0.2500; neighbours 4 Tl at 4.10 Å, 10 Rb at 4.10–4.73 Å
Rb ×4 at 0.0000 0.0000 0.0000; neighbours 8 Rb at 4.10 Å
Tl ×4 at 0.0000 0.5000 0.0000; neighbours 8 Rb at 4.10 Å
Volume 212.1 Å³ per formula unit, formation energy 0.23 eV per formula unit